## Crystal structures (computed, ±1.2 kcal/mol per atom)

GdPtF7
Space group P2_1/c (No. 14), 36 atoms in the conventional cell
Cell: a = 8.868 Å, b = 5.451 Å, c = 11.942 Å, β = 118.02 °
Gd ×4 at 0.6879 0.7607 0.2639; neighbours 8 F at 2.20–2.38 Å
Pt ×4 at 0.2273 0.7568 0.4575; neighbours 6 F at 1.92 Å
F ×4 at 0.7921 0.4337 0.4140; neighbours 1 Pt at 1.93 Å, 1 Gd at 2.38 Å
F ×4 at 0.2228 0.4424 0.0411; neighbours 1 Pt at 1.93 Å, 1 Gd at 2.30 Å
F ×4 at 0.9821 0.7703 0.3613; neighbours 1 Pt at 1.93 Å, 1 Gd at 2.30 Å
F ×4 at 0.4729 0.7552 0.5503; neighbours 1 Pt at 1.92 Å, 1 Gd at 2.36 Å
F ×4 at 0.7747 0.9622 0.1319; neighbours 1 Pt at 1.92 Å, 1 Gd at 2.33 Å
F ×4 at 0.7579 0.0579 0.6742; neighbours 1 Pt at 1.92 Å, 1 Gd at 2.28 Å
F ×4 at 0.5359 0.3987 0.7301; neighbours 2 Gd at 2.20–2.22 Å
Volume 127.4 Å³ per formula unit, formation energy -564 kcal/mol

---

TmRu2Ge2
Space group I4/mmm (No. 139), 10 atoms in the conventional cell
Cell: a = 4.212 Å, c = 9.682 Å
Tm ×2 at 0.5000 0.5000 0.5000; neighbours 8 Ru at 3.21 Å, 10 Ge at 3.23–3.59 Å, 4 Tm at 4.21 Å
Ge ×4 at 0.0000 0.0000 0.3706; neighbours 4 Ru at 2.41 Å, 1 Ge at 2.51 Å, 5 Tm at 3.23–3.59 Å
Ru ×4 at 0.5000 0.0000 0.2500; neighbours 4 Ge at 2.41 Å, 4 Ru at 2.98 Å, 4 Tm at 3.21 Å
Volume 85.9 Å³ per formula unit, formation energy -77 kcal/mol

---

Ti2HCSe4Cl16O5
Space group Pc (No. 7), 58 atoms in the conventional cell
Cell: a = 12.751 Å, b = 8.350 Å, c = 17.421 Å, β = 132.16 °
Ti ×2 at 0.6120 0.9902 0.7268; neighbours 3 O at 1.80–2.08 Å, 3 Cl at 2.25–2.43 Å
Ti ×2 at 0.3832 0.0076 0.2738; neighbours 3 O at 1.79–2.10 Å, 3 Cl at 2.26–2.43 Å
H ×2 at 0.1396 0.8178 0.7906; neighbours 1 C at 1.08 Å
C ×2 at 0.0382 0.7674 0.7558; neighbours 1 H at 1.08 Å, 2 Cl at 1.70 Å
Se ×2 at 0.6759 0.1627 0.5905; neighbours 1 O at 1.65 Å, 2 Cl at 2.16 Å
Se ×2 at 0.3283 0.8255 0.4140; neighbours 1 O at 1.65 Å, 2 Cl at 2.16 Å
Se ×2 at 0.7569 0.2761 0.8976; neighbours 1 O at 1.65 Å, 2 Cl at 2.15 Å
Se ×2 at 0.2359 0.7347 0.0959; neighbours 1 O at 1.65 Å, 2 Cl at 2.15 Å
Cl ×2 at 0.9648 0.6325 0.6586; neighbours 1 C at 1.70 Å
Cl ×2 at 0.9913 0.2425 0.3265; neighbours 1 C at 1.70 Å
Cl ×2 at 0.6796 0.5095 0.8912; neighbours 1 Se at 2.15 Å
Cl ×2 at 0.3097 0.5017 0.0984; neighbours 1 Se at 2.15 Å
Cl ×2 at 0.5868 0.7484 0.6590; neighbours 1 Ti at 2.25 Å
Cl ×2 at 0.4155 0.2470 0.3475; neighbours 1 Ti at 2.26 Å
Cl ×2 at 0.8165 0.9374 0.8915; neighbours 1 Ti at 2.28 Å
Cl ×2 at 0.1721 0.0694 0.1137; neighbours 1 Ti at 2.28 Å
Cl ×2 at 0.8663 0.1620 0.6159; neighbours 1 Se at 2.16 Å
Cl ×2 at 0.1451 0.8260 0.3977; neighbours 1 Se at 2.16 Å
Cl ×2 at 0.6801 0.4130 0.6238; neighbours 1 Se at 2.16 Å
Cl ×2 at 0.3114 0.5792 0.3688; neighbours 1 Se at 2.16 Å
Cl ×2 at 0.4217 0.1126 0.5597; neighbours 1 Ti at 2.43 Å
Cl ×2 at 0.5755 0.8787 0.4368; neighbours 1 Ti at 2.43 Å
Cl ×2 at 0.9233 0.3548 0.9028; neighbours 1 Se at 2.16 Å
Cl ×2 at 0.0617 0.6570 0.0812; neighbours 1 Se at 2.16 Å
O ×2 at 0.6324 0.2249 0.7750; neighbours 1 Se at 1.65 Å, 1 Ti at 2.08 Å
O ×2 at 0.3560 0.7763 0.2205; neighbours 1 Se at 1.65 Å, 1 Ti at 2.07 Å
O ×2 at 0.7371 0.0713 0.6977; neighbours 1 Se at 1.65 Å, 1 Ti at 2.08 Å
O ×2 at 0.2628 0.9269 0.3086; neighbours 1 Se at 1.65 Å, 1 Ti at 2.10 Å
O ×2 at 0.4940 0.9514 0.7475; neighbours 2 Ti at 1.79 Å
Volume 687.5 Å³ per formula unit, formation energy -628 kcal/mol

---

Mg14WC
Space group P1 (No. 1), 16 atoms in the conventional cell
Cell: a = 6.112 Å, b = 6.165 Å, c = 10.358 Å, α = 92.13 °, β = 97.58 °, γ = 118.65 °
Mg ×1 at 0.3984 0.1105 0.1307; neighbours 10 Mg at 2.97–3.51 Å, 2 W at 3.03–3.09 Å
Mg ×1 at 0.3918 0.3201 0.6506; neighbours 1 C at 2.17 Å, 9 Mg at 3.02–3.20 Å
Mg ×1 at 0.4030 0.6121 0.1339; neighbours 10 Mg at 2.97–3.47 Å, 2 W at 3.11–3.16 Å
Mg ×1 at 0.3970 0.8270 0.6067; neighbours 1 C at 2.18 Å, 10 Mg at 3.02–3.52 Å
Mg ×1 at 0.9015 0.6131 0.1363; neighbours 10 Mg at 2.97–3.41 Å, 2 W at 3.04–3.13 Å
Mg ×1 at 0.8898 0.3106 0.6310; neighbours 1 C at 2.16 Å, 10 Mg at 3.01–3.29 Å
Mg ×1 at 0.1335 0.4633 0.3615; neighbours 1 W at 2.87 Å, 10 Mg at 2.93–3.32 Å
Mg ×1 at 0.1374 0.2362 0.8972; neighbours 10 Mg at 2.90–3.22 Å, 1 W at 2.94 Å
Mg ×1 at 0.6697 0.5139 0.4234; neighbours 1 C at 2.18 Å, 11 Mg at 3.01–3.51 Å
Mg ×1 at 0.6613 0.2324 0.9010; neighbours 11 Mg at 2.90–3.52 Å, 1 W at 2.97 Å
Mg ×1 at 0.6559 0.0010 0.3652; neighbours 1 C at 2.20 Å, 1 W at 2.94 Å, 10 Mg at 2.95–3.32 Å
Mg ×1 at 0.6510 0.7497 0.8929; neighbours 10 Mg at 2.94–3.32 Å, 1 W at 2.95 Å
Mg ×1 at 0.1543 0.0002 0.3764; neighbours 1 C at 2.20 Å, 10 Mg at 2.93–3.25 Å, 1 W at 3.04 Å
Mg ×1 at 0.1315 0.7418 0.8527; neighbours 11 Mg at 3.04–3.47 Å
W ×1 at 0.9010 0.1051 0.1325; neighbours 12 Mg at 2.87–3.16 Å
C ×1 at 0.5229 0.1629 0.5080; neighbours 6 Mg at 2.16–2.20 Å
Volume 337.2 Å³ per formula unit, formation energy 86 kcal/mol

---

SrNi2B2
Space group Pnnm (No. 58), 20 atoms in the conventional cell
Cell: a = 7.355 Å, b = 11.794 Å, c = 3.057 Å
Sr ×4 at 0.2129 0.9185 0.5000; neighbours 8 Ni at 2.86–3.53 Å, 6 B at 2.89–2.96 Å, 6 Sr at 3.06–4.78 Å
Ni ×4 at 0.2946 0.6500 0.5000; neighbours 3 B at 2.05–2.08 Å, 5 Ni at 2.44–3.06 Å, 5 Sr at 3.13–3.53 Å
Ni ×4 at 0.0318 0.2695 0.5000; neighbours 3 B at 2.04–2.12 Å, 5 Ni at 2.44–3.06 Å, 3 Sr at 2.86–2.99 Å
B ×4 at 0.5509 0.9350 0.0000; neighbours 3 B at 1.71–1.81 Å, 2 Ni at 2.04 Å, 4 Sr at 2.89–2.92 Å
B ×4 at 0.6042 0.8600 0.5000; neighbours 2 B at 1.81 Å, 4 Ni at 2.08–2.12 Å, 2 Sr at 2.94–2.96 Å
Volume 66.3 Å³ per formula unit, formation energy -2 kcal/mol

---

MgGa4TiO8
Space group P-1 (No. 2), 14 atoms in the conventional cell
Cell: a = 2.923 Å, b = 6.412 Å, c = 8.163 Å, α = 97.64 °, β = 98.82 °, γ = 102.53 °
Mg ×1 at 0.0000 0.5000 0.5000; neighbours 6 O at 2.04–2.19 Å
Ti ×1 at 0.0000 0.0000 0.0000; neighbours 6 O at 1.93–2.00 Å
Ga ×2 at 0.1264 0.5062 0.8584; neighbours 4 O at 1.94–2.18 Å
Ga ×2 at 0.6246 0.8735 0.3634; neighbours 6 O at 1.93–2.13 Å
O ×2 at 0.4498 0.5288 0.3086; neighbours 3 Ga at 1.95–2.13 Å, 2 Mg at 2.12–2.19 Å
O ×2 at 0.3720 0.8189 0.9020; neighbours 2 Ti at 1.93 Å, 1 Ga at 1.94 Å
O ×2 at 0.9688 0.1532 0.8017; neighbours 3 Ga at 1.94–2.18 Å, 1 Ti at 2.00 Å
O ×2 at 0.8235 0.1708 0.4792; neighbours 3 Ga at 1.93–2.00 Å, 1 Mg at 2.04 Å
Volume 145.4 Å³ per formula unit, formation energy -779 kcal/mol